Relaxed crystal structures (computed, machine-learned potential, ±0.03 eV per atom)

### NiMn2V3O8
Space group C2/m (No. 12), 28 atoms in the conventional cell
Cell: a = 10.266 Å, b = 5.986 Å, c = 6.003 Å, β = 124.99 °
Mn ×4 at 0.1251 0.0000 0.3724; neighbours 4 O at 2.01 Å
V ×2 at 0.0000 0.5000 0.0000; neighbours 6 O at 1.96–1.98 Å
V ×4 at 0.2500 0.2500 0.0000; neighbours 6 O at 1.98–2.05 Å
Ni ×2 at 0.5000 0.0000 0.5000; neighbours 6 O at 2.06 Å
O ×4 at 0.2350 0.5000 0.2168; neighbours 3 V at 1.98–2.05 Å, 1 Mn at 2.02 Å
O ×4 at 0.2434 0.5000 0.7780; neighbours 2 V at 1.98 Å, 1 Mn at 2.01 Å, 1 Ni at 2.06 Å
O ×8 at 0.0130 0.7244 0.7756; neighbours 2 V at 1.96–2.00 Å, 1 Mn at 2.02 Å, 1 Ni at 2.07 Å
Volume 151.1 Å³ per formula unit, formation energy -31.62 eV per formula unit

### NiMn2V3O8
Space group R-3m (No. 166), 42 atoms in the conventional cell
Cell: a = 5.952 Å, c = 14.759 Å
Mn ×6 at 0.3333 0.6667 0.5424; neighbours 4 O at 2.01 Å
V ×9 at 0.3333 0.1667 0.6667; neighbours 6 O at 1.98–2.02 Å
Ni ×3 at 0.0000 0.0000 0.5000; neighbours 6 O at 2.07 Å
O ×6 at 0.6667 0.3333 0.5943; neighbours 1 Mn at 2.02 Å, 3 V at 2.02 Å
O ×18 at 0.3027 0.1513 0.4080; neighbours 2 V at 1.98 Å, 1 Mn at 2.01 Å, 1 Ni at 2.07 Å
Volume 150.9 Å³ per formula unit, formation energy -31.62 eV per formula unit

### NiY4Mn3O12
Space group P-1 (No. 2), 20 atoms in the conventional cell
Cell: a = 5.211 Å, b = 5.625 Å, c = 7.446 Å, α = 89.94 °, β = 89.35 °, γ = 89.57 °
Y ×2 at 0.4814 0.5741 0.7515; neighbours 9 O at 2.22–3.13 Å
Y ×2 at 0.0198 0.0808 0.7543; neighbours 9 O at 2.24–3.15 Å
Mn ×1 at 0.5000 0.0000 0.5000; neighbours 6 O at 1.88–2.08 Å
Mn ×1 at 0.0000 0.5000 0.5000; neighbours 6 O at 1.91–2.16 Å
Mn ×1 at 0.5000 0.0000 0.0000; neighbours 6 O at 1.90–1.93 Å
Ni ×1 at 0.0000 0.5000 0.0000; neighbours 6 O at 2.00–2.11 Å
O ×2 at 0.2022 0.8165 0.9483; neighbours 1 Mn at 1.91 Å, 1 Ni at 2.11 Å, 3 Y at 2.28–2.55 Å
O ×2 at 0.3036 0.3160 0.5529; neighbours 2 Mn at 1.93–2.08 Å, 3 Y at 2.28–2.59 Å
O ×2 at 0.7949 0.1763 0.4432; neighbours 2 Mn at 1.88–2.16 Å, 3 Y at 2.27–2.66 Å
O ×2 at 0.6782 0.7082 0.0561; neighbours 1 Mn at 1.93 Å, 1 Ni at 2.08 Å, 3 Y at 2.29–2.61 Å
O ×2 at 0.6112 0.9625 0.7580; neighbours 2 Mn at 1.90–2.02 Å, 3 Y at 2.24–3.15 Å
O ×2 at 0.8924 0.4658 0.7443; neighbours 1 Mn at 1.91 Å, 1 Ni at 2.00 Å, 3 Y at 2.22–3.13 Å
Volume 218.2 Å³ per formula unit, formation energy -59.54 eV per formula unit